# Crystal structure (computed, from a machine-learned potential, ±0.03 eV per atom)

Mo4O9
Space group P4/m (No. 83), 13 atoms in the conventional cell
Cell: a = 6.425 Å, c = 3.751 Å
Mo ×4 at 0.1014 0.3273 0.5000; neighbours 6 O at 1.88–2.20 Å, 1 Mo at 2.57 Å
O ×1 at 0.0000 0.0000 0.5000; neighbours 4 Mo at 2.20 Å
O ×4 at 0.3175 0.8998 0.0000; neighbours 2 Mo at 1.88 Å
O ×4 at 0.6134 0.7942 0.5000; neighbours 3 Mo at 1.96–2.01 Å
Volume 154.9 Å³ per formula unit, formation energy −24.80 eV per formula unit
Same arrangement of atoms: W4O9